# Crystal structures (computed, machine-learned potential, ±0.07 eV per atom)

Cu2SnTe3
Space group Fdd2 (No. 43), 96 atoms in the conventional cell
Cell: a = 8.603 Å, b = 25.780 Å, c = 12.153 Å
Cu ×16 at 0.5122 0.6676 0.4137
Cu ×8 at 0.5000 0.5000 0.9236
Cu ×8 at 0.5000 0.5000 0.4159
Sn ×16 at 0.0151 0.3304 0.4161
Te ×16 at 0.4860 0.4214 0.7888
Te ×16 at 0.5029 0.2548 0.2829
Te ×16 at 0.4842 0.5836 0.3035
Volume 168.5 Å³ per formula unit, formation energy -1.26 eV per formula unit

Cu2SnTe3
Space group Cc (No. 9), 24 atoms in the conventional cell
Cell: a = 7.444 Å, b = 12.871 Å, c = 7.457 Å, β = 109.46 °
Cu ×4 at 0.9327 0.9171 0.0070
Cu ×4 at 0.9140 0.2497 0.0025
Sn ×4 at 0.9069 0.5902 0.9861
Te ×4 at 0.0605 0.4081 0.8870
Te ×4 at 0.0178 0.0847 0.8694
Te ×4 at 0.0512 0.7611 0.8645
Volume 168.4 Å³ per formula unit, formation energy -1.27 eV per formula unit

Cu2ZnSnTe4
Space group I-42m (No. 121), 16 atoms in the conventional cell
Cell: a = 6.075 Å, c = 12.178 Å
Zn ×2 at 0.0000 0.0000 0.5000
Cu ×4 at 0.0000 0.5000 0.2500
Sn ×2 at 0.5000 0.5000 0.5000
Te ×8 at 0.2586 0.2586 0.1350
Volume 224.7 Å³ per formula unit, formation energy -2.54 eV per formula unit
Same arrangement of atoms: Cu2CdGeTe4, Cu2FeSiSe4, Fe2AgGaTe4, Cu2ZnSiTe4

ThCu5Sn
Space group Pnma (No. 62), 28 atoms in the conventional cell
Cell: a = 8.317 Å, b = 5.045 Å, c = 10.522 Å
Th ×4 at 0.7487 0.7500 0.9438
Cu ×8 at 0.9280 0.4979 0.1884
Cu ×4 at 0.9337 0.7500 0.3973
Cu ×4 at 0.6800 0.7500 0.2545
Cu ×4 at 0.5801 0.7500 0.4815
Sn ×4 at 0.8638 0.7500 0.6433
Volume 110.4 Å³ per formula unit, formation energy -1.98 eV per formula unit